Relaxed crystal structures (computed, ±0.03 eV/atom)

BaNb8O14
Space group P2_1/c (No. 14), 92 atoms in the conventional cell
Cell: a = 12.965 Å, b = 9.439 Å, c = 10.274 Å, β = 113.12 °
Ba ×4; neighbours 12 O at 2.66–3.22 Å
Nb ×4; neighbours 6 O at 1.93–2.08 Å
Nb ×4; neighbours 5 O at 2.03–2.21 Å, 3 Nb at 2.77–2.85 Å
Nb ×4; neighbours 5 O at 2.01–2.19 Å, 4 Nb at 2.75–2.82 Å
Nb ×4; neighbours 5 O at 1.94–2.24 Å, 3 Nb at 2.75–2.79 Å
Nb ×4; neighbours 5 O at 2.03–2.22 Å, 4 Nb at 2.75–2.85 Å
Nb ×4; neighbours 5 O at 2.03–2.17 Å, 4 Nb at 2.75–2.83 Å
Nb ×4; neighbours 5 O at 2.04–2.16 Å, 4 Nb at 2.76–2.83 Å
Nb ×4; neighbours 6 O at 1.86–2.20 Å
O ×2; neighbours 4 Nb at 2.12 Å
O ×2; neighbours 2 Nb at 1.99 Å, 2 Ba at 3.22 Å
O ×4; neighbours 3 Nb at 2.07–2.11 Å, 1 Ba at 2.87 Å
O ×4; neighbours 2 Nb at 1.94–2.01 Å, 1 Ba at 2.66 Å
O ×4; neighbours 4 Nb at 2.14–2.20 Å, 1 Ba at 3.12 Å
O ×4; neighbours 3 Nb at 2.02–2.13 Å, 1 Ba at 3.18 Å
O ×4; neighbours 3 Nb at 2.02–2.12 Å, 1 Ba at 2.96 Å
O ×4; neighbours 3 Nb at 1.93–2.17 Å
O ×4; neighbours 3 Nb at 2.03–2.19 Å, 1 Ba at 2.83 Å
O ×4; neighbours 3 Nb at 2.04–2.21 Å, 1 Ba at 2.80 Å
O ×4; neighbours 3 Nb at 2.06–2.11 Å, 1 Ba at 2.88 Å
O ×4; neighbours 3 Nb at 1.98–2.14 Å, 1 Ba at 3.12 Å
O ×4; neighbours 3 Nb at 1.90–2.14 Å, 1 Ba at 2.88 Å
O ×4; neighbours 3 Nb at 1.90–2.24 Å, 1 Ba at 2.79 Å
O ×4; neighbours 3 Nb at 1.86–2.24 Å
Volume 289.1 Å³ per formula unit, formation energy −2.722 eV/atom

---

Ba3Nb5O15
Space group P-42_1m (No. 113), 46 atoms in the conventional cell
Cell: a = 12.568 Å, c = 3.974 Å
Ba ×4; neighbours 15 O at 2.77–3.46 Å
Ba ×2; neighbours 12 O at 2.79–2.80 Å
Nb ×8; neighbours 6 O at 1.96–2.06 Å
Nb ×2; neighbours 6 O at 1.86–2.11 Å
O ×8; neighbours 2 Nb at 1.97–2.06 Å, 4 Ba at 2.79–3.38 Å
O ×8; neighbours 2 Nb at 1.96 Å, 2 Ba at 2.83–2.87 Å
O ×2; neighbours 2 Nb at 1.86–2.11 Å, 2 Ba at 3.02 Å
O ×4; neighbours 2 Nb at 1.98 Å, 2 Ba at 2.77–2.81 Å
O ×8; neighbours 2 Nb at 1.97–2.00 Å, 3 Ba at 2.80–3.46 Å
Volume 313.9 Å³ per formula unit, formation energy −3.109 eV/atom

---

Ba5Nb2O11
Space group C2/c (No. 15), 72 atoms in the conventional cell
Cell: a = 6.028 Å, b = 10.366 Å, c = 18.262 Å, β = 91.22 °
Ba ×4; neighbours 12 O at 2.83–3.30 Å
Ba ×8; neighbours 9 O at 2.56–3.23 Å
Ba ×8; neighbours 11 O at 2.65–3.19 Å
Nb ×8; neighbours 6 O at 1.88–2.15 Å
O ×8; neighbours 1 Nb at 1.90 Å, 5 Ba at 2.59–3.16 Å
O ×8; neighbours 1 Nb at 1.89 Å, 5 Ba at 2.56–3.30 Å
O ×8; neighbours 1 Nb at 1.88 Å, 5 Ba at 2.57–3.19 Å
O ×8; neighbours 2 Nb at 2.08–2.15 Å, 4 Ba at 2.71–3.01 Å
O ×4; neighbours 2 Nb at 2.12 Å, 4 Ba at 2.79–3.02 Å
O ×8; neighbours 1 O at 1.51 Å, 5 Ba at 2.65–3.23 Å
Volume 285.2 Å³ per formula unit, formation energy −3.024 eV/atom

---

Ba4Nb2O9
Space group P6_3/m (No. 176), 30 atoms in the conventional cell
Cell: a = 6.045 Å, c = 16.484 Å
Ba ×2; neighbours 12 O at 2.75–3.31 Å
Ba ×4; neighbours 9 O at 2.66–3.45 Å
Ba ×2; neighbours 6 O at 2.61 Å
Nb ×4; neighbours 6 O at 1.88–2.15 Å
O ×6; neighbours 2 Nb at 2.15 Å, 4 Ba at 2.74–3.31 Å
O ×12; neighbours 1 Nb at 1.88 Å, 4 Ba at 2.61–3.45 Å
Volume 260.8 Å³ per formula unit, formation energy −3.178 eV/atom

---

BaNb5O8
Space group P4/m (No. 83), 14 atoms in the conventional cell
Cell: a = 6.594 Å, c = 4.094 Å
Ba ×1; neighbours 12 O at 2.89–2.92 Å
Nb ×4; neighbours 5 O at 2.05–2.15 Å, 4 Nb at 2.85–2.87 Å
Nb ×1; neighbours 4 O at 2.09 Å, 8 Nb at 2.87 Å
O ×4; neighbours 3 Nb at 2.07–2.15 Å, 2 Ba at 2.92 Å
O ×4; neighbours 3 Nb at 2.05–2.09 Å, 1 Ba at 2.89 Å
Volume 178.0 Å³ per formula unit, formation energy −2.704 eV/atom

---

Ba2PrNbO6
Space group Pn-3 (No. 201), 40 atoms in the conventional cell
Cell: a = 8.562 Å
Ba ×2; neighbours 12 O at 3.03 Å
Ba ×6; neighbours 12 O at 2.77–3.29 Å
Pr ×4; neighbours 6 O at 2.32 Å
Nb ×4; neighbours 6 O at 1.99 Å
O ×24; neighbours 1 Nb at 1.99 Å, 1 Pr at 2.32 Å, 4 Ba at 2.77–3.29 Å
Volume 156.9 Å³ per formula unit, formation energy −3.341 eV/atom

---

Ba2PrNbO6
Space group P2_1/c (No. 14), 20 atoms in the conventional cell
Cell: a = 6.093 Å, b = 6.021 Å, c = 10.420 Å, β = 125.28 °
Ba ×4; neighbours 12 O at 2.69–3.41 Å
Pr ×2; neighbours 6 O at 2.33 Å
Nb ×2; neighbours 6 O at 1.99 Å
O ×4; neighbours 1 Nb at 1.99 Å, 1 Pr at 2.33 Å, 4 Ba at 2.69–3.41 Å
O ×4; neighbours 1 Nb at 2.00 Å, 1 Pr at 2.33 Å, 4 Ba at 2.81–3.26 Å
O ×4; neighbours 1 Nb at 2.00 Å, 1 Pr at 2.33 Å, 4 Ba at 2.77–3.32 Å
Volume 156.0 Å³ per formula unit, formation energy −3.350 eV/atom

---

Ba2PrNbO6
Space group R-3 (No. 148), 30 atoms in the conventional cell
Cell: a = 6.074 Å, c = 14.657 Å
Ba ×6; neighbours 12 O at 2.72–3.37 Å
Pr ×3; neighbours 6 O at 2.33 Å
Nb ×3; neighbours 6 O at 1.99 Å
O ×18; neighbours 1 Nb at 1.99 Å, 1 Pr at 2.33 Å, 4 Ba at 2.72–3.37 Å
Volume 156.1 Å³ per formula unit, formation energy −3.350 eV/atom

---

Relaxed crystal structure

Ba2RhNbO6
Space group Fm-3m (No. 225), 40 atoms in the conventional cell
Cell: a = 8.051 Å
Ba ×8 at 0.2500 0.2500 0.7500; neighbours 12 O at 2.85 Å
Nb ×4 at 0.0000 0.0000 0.0000; neighbours 6 O at 1.98 Å
Rh ×4 at 0.0000 0.5000 0.0000; neighbours 6 O at 2.05 Å
O ×24 at 0.7541 0.5000 0.5000; neighbours 1 Nb at 1.98 Å, 1 Rh at 2.05 Å, 4 Ba at 2.85 Å
Volume 130.5 Å³ per formula unit, formation energy -2.704 eV/atom